## Relaxed crystal structures (computed, machine-learned potential, ±1.2 kcal/mol per atom)

K2WP2O9
Space group C2/c (No. 15), 112 atoms in the conventional cell
Cell: a = 13.676 Å, b = 7.945 Å, c = 15.409 Å, β = 98.70 °
K ×8 at 0.1438 0.4182 0.4762
K ×8 at 0.8543 0.6616 0.2609
P ×8 at 0.6292 0.5820 0.3449
P ×8 at 0.9628 0.8013 0.0765
W ×8 at 0.8850 0.1457 0.3640
O ×8 at 0.9745 0.6488 0.1326
O ×8 at 0.8517 0.3327 0.3111
O ×8 at 0.9467 0.0871 0.9177
O ×8 at 0.3785 0.4831 0.7511
O ×8 at 0.9286 0.7481 0.9803
O ×8 at 0.7234 0.6679 0.3786
O ×8 at 0.3725 0.4107 0.1004
O ×8 at 0.9629 0.8191 0.6442
O ×8 at 0.2730 0.4253 0.8884
Volume 206.9 Å³ per formula unit, formation energy -804 kcal/mol

Co2C
Space group Pnnm (No. 58), 6 atoms in the conventional cell
Cell: a = 4.346 Å, b = 4.403 Å, c = 2.860 Å
Co ×4 at 0.7417 0.1526 0.0000
C ×2 at 0.0000 0.5000 0.0000
Volume 27.4 Å³ per formula unit, formation energy 9 kcal/mol

KMn6As7O24
Space group P2_1/m (No. 11), 76 atoms in the conventional cell
Cell: a = 5.492 Å, b = 27.465 Å, c = 6.781 Å, β = 107.14 °
K ×2 at 0.6930 0.2500 0.5815
Mn ×4 at 0.1829 0.0431 0.6779
Mn ×4 at 0.7831 0.0988 0.8995
Mn ×4 at 0.1067 0.1851 0.2470
As ×4 at 0.2728 0.0232 0.1967
As ×2 at 0.5290 0.2500 0.0570
As ×4 at 0.2260 0.1642 0.7686
As ×4 at 0.6840 0.1138 0.3764
O ×4 at 0.4962 0.2014 0.8929
O ×4 at 0.4824 0.1581 0.3753
O ×4 at 0.1062 0.0195 0.3659
O ×4 at 0.4185 0.9712 0.1722
O ×4 at 0.5405 0.0579 0.3046
O ×2 at 0.3141 0.2500 0.1841
O ×4 at 0.1081 0.0485 0.9743
O ×4 at 0.3885 0.1136 0.7583
O ×4 at 0.8778 0.0991 0.6095
O ×4 at 0.0498 0.1633 0.9316
O ×2 at 0.8309 0.2500 0.1961
O ×4 at 0.0881 0.1939 0.5531
O ×4 at 0.8477 0.1238 0.2075
Volume 488.7 Å³ per formula unit, formation energy -1602 kcal/mol

LiAlSe2
Space group Pna2_1 (No. 33), 16 atoms in the conventional cell
Cell: a = 6.795 Å, b = 8.207 Å, c = 6.503 Å
Li ×4 at 0.5864 0.8782 0.0030
Al ×4 at 0.5737 0.3740 0.9996
Se ×4 at 0.9067 0.3642 0.1144
Se ×4 at 0.5651 0.3827 0.6328
Volume 90.7 Å³ per formula unit, formation energy -120 kcal/mol

NaTcO3
Space group Pm-3m (No. 221), 5 atoms in the conventional cell
Cell: a = 3.815 Å
Na ×1 at 0.0000 0.0000 0.0000
Tc ×1 at 0.5000 0.5000 0.5000
O ×3 at 0.5000 0.5000 0.0000
Volume 55.5 Å³ per formula unit, formation energy -193 kcal/mol

Na30Mg20Ta4Si9S27O144
Space group P1 (No. 1), 234 atoms in the conventional cell
Cell: a = 8.802 Å, b = 15.173 Å, c = 21.872 Å, α = 90.59 °, β = 90.23 °, γ = 90.05 °
Na: neighbours 5 to 8 O at 2.21–3.03 Å
Mg: neighbours 6 O at 1.90–2.42 Å
Ta: neighbours 6 O at 1.81–2.17 Å
Si: neighbours 4 O at 1.57–1.77 Å
S: neighbours 4 O at 1.43–1.53 Å
O: neighbours 0 to 1 Si at 1.57–1.77 Å, 0 to 1 Mg at 1.90–2.42 Å, 0 to 3 Na at 2.21–3.03 Å, 0 to 1 S at 1.43–1.53 Å, 0 to 1 Ta at 1.81–2.17 Å
Volume 2921.1 Å³ per formula unit, formation energy -12563 kcal/mol

---

## Relaxed crystal structure (±0.03 eV per atom)

La2Zr2O7
Space group Fd-3m (No. 227), 88 atoms in the conventional cell, origin choice 2
Cell: a = 10.627 Å
La ×16 at 0.2500 0.2500 0.0000
Zr ×16 at 0.5000 0.0000 0.0000
O ×48 at 0.3651 0.6250 0.1250
O ×8 at 0.1250 0.6250 0.1250
Volume 150.0 Å³ per formula unit, formation energy −37.44 eV per formula unit
Same arrangement of atoms: Nd2Zr2O7